# Crystal structures (computed, from a machine-learned potential, ±5 kJ/mol per atom)

### NaMg14C
Space group P1 (No. 1), 16 atoms in the conventional cell
Cell: a = 6.025 Å, b = 6.035 Å, c = 11.459 Å, α = 80.53 °, β = 88.77 °, γ = 62.60 °
Na ×1 at 0.5775 0.8895 0.1375; neighbours 12 Mg at 3.28–3.68 Å
Mg ×1 at 0.3594 0.8936 0.6798; neighbours 12 Mg at 3.13–3.32 Å
Mg ×1 at 0.8484 0.9231 0.5918; neighbours 12 Mg at 3.12–3.27 Å
Mg ×1 at 0.2202 0.5448 0.1047; neighbours 1 C at 2.16 Å, 6 Mg at 2.97–3.32 Å, 3 Na at 3.48–3.68 Å
Mg ×1 at 0.3447 0.4248 0.5911; neighbours 12 Mg at 3.12–3.27 Å
Mg ×1 at 0.9267 0.2250 0.1559; neighbours 1 C at 2.12 Å, 6 Mg at 3.03–3.20 Å, 3 Na at 3.51–3.56 Å
Mg ×1 at 0.8577 0.3957 0.6676; neighbours 12 Mg at 3.09–3.29 Å
Mg ×1 at 0.0616 0.7618 0.3457; neighbours 10 Mg at 3.03–3.19 Å, 1 Na at 3.52 Å
Mg ×1 at 0.1332 0.5805 0.8463; neighbours 1 C at 2.18 Å, 11 Mg at 2.97–3.29 Å
Mg ×1 at 0.5688 0.7380 0.4309; neighbours 10 Mg at 3.11–3.20 Å, 1 Na at 3.34 Å
Mg ×1 at 0.6541 0.5575 0.9240; neighbours 1 C at 2.18 Å, 10 Mg at 3.03–3.32 Å, 1 Na at 3.30 Å
Mg ×1 at 0.0727 0.2377 0.4206; neighbours 11 Mg at 3.11–3.32 Å
Mg ×1 at 0.1463 0.0646 0.9233; neighbours 1 C at 2.18 Å, 10 Mg at 3.05–3.31 Å, 1 Na at 3.28 Å
Mg ×1 at 0.5580 0.2689 0.3454; neighbours 10 Mg at 3.03–3.21 Å, 1 Na at 3.53 Å
Mg ×1 at 0.6379 0.0948 0.8309; neighbours 10 Mg at 3.09–3.20 Å, 1 Na at 3.60 Å
C ×1 at 0.0329 0.3997 0.0044; neighbours 5 Mg at 2.12–2.18 Å
Volume 364.1 Å³ per formula unit, formation energy 194 kJ/mol

### NaMg14C
Space group Pm (No. 6), 16 atoms in the conventional cell
Cell: a = 6.217 Å, b = 9.586 Å, c = 6.244 Å, β = 103.17 °
Na ×1 at 0.6640 0.0000 0.8869; neighbours 11 Mg at 3.02–3.64 Å
Mg ×2 at 0.9660 0.7674 0.6877; neighbours 9 Mg at 3.07–3.27 Å, 1 Na at 3.33 Å
Mg ×1 at 0.2659 0.5000 0.8773; neighbours 1 C at 2.20 Å, 11 Mg at 3.06–3.36 Å
Mg ×1 at 0.6620 0.0000 0.4022; neighbours 2 Na at 3.02–3.22 Å, 10 Mg at 3.09–3.35 Å
Mg ×1 at 0.6397 0.5000 0.3604; neighbours 1 C at 2.18 Å, 9 Mg at 3.07–3.36 Å
Mg ×1 at 0.1712 0.0000 0.4404; neighbours 10 Mg at 3.11–3.24 Å, 1 Na at 3.64 Å
Mg ×1 at 0.1470 0.5000 0.3636; neighbours 1 C at 2.18 Å, 9 Mg at 3.07–3.45 Å
Mg ×1 at 0.7568 0.5000 0.8728; neighbours 1 C at 2.18 Å, 11 Mg at 3.06–3.45 Å
Mg ×2 at 0.4511 0.2718 0.6225; neighbours 1 C at 2.19 Å, 10 Mg at 3.08–3.35 Å, 1 Na at 3.20 Å
Mg ×2 at 0.8635 0.2461 0.1789; neighbours 1 Na at 3.07 Å, 9 Mg at 3.07–3.27 Å
Mg ×2 at 0.3398 0.2006 0.1008; neighbours 8 Mg at 3.07–3.29 Å, 1 Na at 3.28 Å
C ×1 at 0.4524 0.5000 0.6167; neighbours 6 Mg at 2.18–2.20 Å
Volume 362.3 Å³ per formula unit, formation energy 184 kJ/mol

### Na3MgCPO7
Space group P2_1/m (No. 11), 26 atoms in the conventional cell
Cell: a = 5.194 Å, b = 6.497 Å, c = 8.815 Å, β = 90.52 °
Na ×2 at 0.0000 0.5000 0.0000; neighbours 6 O at 2.30–2.39 Å
Na ×2 at 0.5644 0.2500 0.1586; neighbours 5 O at 2.20–2.61 Å
Na ×2 at 0.5000 0.5000 0.5000; neighbours 6 O at 2.27–2.61 Å
Mg ×2 at 0.9652 0.7500 0.2902; neighbours 6 O at 1.97–2.50 Å
P ×2 at 0.0200 0.2500 0.3444; neighbours 4 O at 1.52–1.55 Å
C ×2 at 0.4995 0.7500 0.1612; neighbours 3 O at 1.27–1.30 Å
O ×2 at 0.6788 0.7500 0.0606; neighbours 1 C at 1.29 Å, 3 Na at 2.30–2.39 Å, 1 Mg at 2.50 Å
O ×2 at 0.2602 0.7500 0.1181; neighbours 1 C at 1.30 Å, 1 Mg at 2.17 Å, 3 Na at 2.35–2.61 Å
O ×4 at 0.9254 0.0605 0.2533; neighbours 1 P at 1.55 Å, 1 Mg at 2.05 Å, 2 Na at 2.30–2.39 Å
O ×2 at 0.5606 0.7500 0.3010; neighbours 1 C at 1.27 Å, 1 Mg at 2.10 Å, 2 Na at 2.41 Å
O ×2 at 0.3120 0.2500 0.3578; neighbours 1 P at 1.52 Å, 3 Na at 2.20–2.27 Å
O ×2 at 0.8942 0.2500 0.5015; neighbours 1 P at 1.54 Å, 1 Mg at 1.97 Å, 2 Na at 2.61 Å
Volume 148.7 Å³ per formula unit, formation energy -3059 kJ/mol

### Na6Mg2C4SO16
Space group Fd-3 (No. 203), 232 atoms in the conventional cell, origin choice 2
Cell: a = 13.794 Å
Na ×48 at 0.3425 0.6250 0.6250; neighbours 6 O at 2.36–2.46 Å
Mg ×16 at 0.5000 0.2500 0.2500; neighbours 6 O at 2.07 Å
C ×32 at 0.2820 0.7820 0.7820; neighbours 3 O at 1.28 Å
S ×8 at 0.1250 0.6250 0.6250; neighbours 4 O at 1.48 Å
O ×32 at 0.0631 0.6869 0.6869; neighbours 1 S at 1.48 Å, 3 Na at 2.46 Å
O ×96 at 0.2674 0.3969 0.5260; neighbours 1 C at 1.28 Å, 1 Mg at 2.07 Å, 2 Na at 2.36–2.40 Å
Volume 328.1 Å³ per formula unit, formation energy -5958 kJ/mol
Same arrangement of atoms: Li6Ni2C4SO16, Na6V2C4SO16, Li6Fe2B4SO16, Na6Sn2B4SO16

### Mg6NbC
Space group Pm (No. 6), 8 atoms in the conventional cell
Cell: a = 7.398 Å, b = 3.323 Å, c = 7.695 Å, β = 118.14 °
Mg ×1 at 0.3740 0.0000 0.9194; neighbours 1 C at 2.25 Å, 11 Mg at 3.02–3.32 Å
Mg ×1 at 0.7732 0.0000 0.9024; neighbours 1 C at 2.20 Å, 9 Mg at 3.02–3.32 Å, 1 Nb at 3.05 Å
Mg ×1 at 0.1638 0.5000 0.1343; neighbours 9 Mg at 2.97–3.32 Å, 2 Nb at 3.07 Å
Mg ×1 at 0.6276 0.5000 0.2843; neighbours 2 C at 2.17 Å, 2 Nb at 2.95 Å, 7 Mg at 2.96–3.41 Å
Mg ×1 at 0.3896 0.5000 0.5711; neighbours 9 Mg at 2.97–3.52 Å, 2 Nb at 3.13 Å
Mg ×1 at 0.9819 0.5000 0.6851; neighbours 9 Mg at 2.96–3.52 Å, 2 Nb at 3.06 Å
Nb ×1 at 0.9844 0.0000 0.3522; neighbours 1 C at 1.91 Å, 9 Mg at 2.95–3.13 Å, 2 Nb at 3.32 Å
C ×1 at 0.7056 0.0000 0.1512; neighbours 1 Nb at 1.91 Å, 4 Mg at 2.17–2.25 Å
Volume 166.8 Å³ per formula unit, formation energy 185 kJ/mol

### Mg14NbC
Space group Amm2 (No. 38), 32 atoms in the conventional cell
Cell: a = 8.831 Å, b = 8.854 Å, c = 8.948 Å
Mg ×4 at 0.0000 0.7470 0.8593; neighbours 10 Mg at 3.05–3.18 Å, 2 Nb at 3.11–3.19 Å
Mg ×4 at 0.5000 0.7396 0.8505; neighbours 1 C at 2.14 Å, 10 Mg at 3.01–3.30 Å
Mg ×2 at 0.0000 0.5000 0.1074; neighbours 12 Mg at 3.10–3.30 Å
Mg ×2 at 0.5000 0.5000 0.1182; neighbours 1 C at 2.15 Å, 12 Mg at 3.10–3.28 Å
Mg ×4 at 0.2579 0.5000 0.8407; neighbours 1 C at 2.16 Å, 10 Mg at 2.98–3.33 Å, 1 Nb at 3.06 Å
Mg ×8 at 0.2365 0.7583 0.1105; neighbours 10 Mg at 2.98–3.33 Å, 1 Nb at 2.99 Å
Mg ×4 at 0.2470 0.5000 0.3712; neighbours 10 Mg at 3.03–3.27 Å, 1 Nb at 3.07 Å
Nb ×2 at 0.0000 0.0000 0.1125; neighbours 12 Mg at 2.99–3.19 Å
C ×2 at 0.5000 0.5000 0.8779; neighbours 5 Mg at 2.14–2.16 Å
Volume 349.8 Å³ per formula unit, formation energy 319 kJ/mol

### Mg6NbCO8
Space group Pm (No. 6), 16 atoms in the conventional cell
Cell: a = 4.150 Å, b = 9.228 Å, c = 4.155 Å, β = 93.26 °
Mg ×1 at 0.0271 0.0000 0.0279; neighbours 6 O at 2.08–2.36 Å
Mg ×1 at 0.5275 0.0000 0.5286; neighbours 6 O at 1.98–2.08 Å
Mg ×2 at 0.0262 0.7660 0.5267; neighbours 5 O at 2.07–2.16 Å
Mg ×2 at 0.5259 0.7663 0.0273; neighbours 5 O at 2.08–2.16 Å
Nb ×1 at 0.0743 0.5000 0.0715; neighbours 4 O at 1.96–2.27 Å, 1 C at 2.04 Å
C ×1 at 0.4328 0.5000 0.4278; neighbours 2 O at 1.38 Å, 1 Nb at 2.04 Å
O ×2 at 0.0244 0.7441 0.0251; neighbours 5 Mg at 2.08–2.36 Å, 1 Nb at 2.27 Å
O ×2 at 0.5284 0.7856 0.5294; neighbours 5 Mg at 1.98–2.09 Å
O ×1 at 0.7639 0.5000 0.4118; neighbours 1 C at 1.38 Å, 1 Nb at 1.97 Å
O ×1 at 0.0278 0.0000 0.5280; neighbours 6 Mg at 2.07–2.16 Å
O ×1 at 0.4086 0.5000 0.7567; neighbours 1 C at 1.38 Å, 1 Nb at 1.96 Å
O ×1 at 0.5271 0.0000 0.0288; neighbours 6 Mg at 2.08–2.16 Å
Volume 158.9 Å³ per formula unit, formation energy -3721 kJ/mol

### Mg14NbCO16
Space group Pm (No. 6), 32 atoms in the conventional cell
Cell: a = 4.174 Å, b = 8.583 Å, c = 8.728 Å, β = 90.62 °
Mg ×1 at 0.9843 0.5000 0.5012; neighbours 6 O at 2.07–2.21 Å
Mg ×1 at 0.9825 0.0000 0.4990; neighbours 6 O at 1.92–2.22 Å
Mg ×2 at 0.4864 0.7621 0.0004; neighbours 6 O at 2.06–2.25 Å
Mg ×2 at 0.4836 0.7479 0.5003; neighbours 6 O at 2.09–2.19 Å
Mg ×1 at 0.4858 0.5000 0.7407; neighbours 6 O at 2.08–2.27 Å
Mg ×1 at 0.4899 0.0000 0.7309; neighbours 6 O at 1.95–2.20 Å
Mg ×1 at 0.4836 0.5000 0.2625; neighbours 6 O at 2.08–2.29 Å
Mg ×1 at 0.4716 0.0000 0.2680; neighbours 5 O at 2.02–2.22 Å
Mg ×2 at 0.9854 0.7670 0.7477; neighbours 6 O at 2.02–2.29 Å
Mg ×2 at 0.9819 0.7659 0.2532; neighbours 6 O at 2.02–2.28 Å
Nb ×1 at 0.9872 0.5000 0.0011; neighbours 6 O at 1.93–2.16 Å
C ×1 at 0.3721 0.0000 0.0302; neighbours 1 O at 1.33 Å
O ×1 at 0.9864 0.5000 0.7545; neighbours 5 Mg at 2.09–2.29 Å, 1 Nb at 2.15 Å
O ×1 at 0.0015 0.0000 0.7185; neighbours 5 Mg at 1.92–2.14 Å
O ×1 at 0.9833 0.5000 0.2481; neighbours 5 Mg at 2.09–2.28 Å, 1 Nb at 2.16 Å
O ×1 at 0.9654 0.0000 0.2783; neighbours 5 Mg at 1.93–2.12 Å
O ×2 at 0.4844 0.7448 0.7510; neighbours 6 Mg at 2.09–2.20 Å
O ×2 at 0.4825 0.7422 0.2536; neighbours 6 Mg at 2.08–2.22 Å
O ×1 at 0.4830 0.5000 0.0005; neighbours 2 Nb at 2.07–2.10 Å, 4 Mg at 2.25–2.29 Å
O ×1 at 0.6325 0.0000 0.9441; neighbours 1 C at 1.33 Å, 3 Mg at 1.95–2.19 Å
O ×1 at 0.4842 0.5000 0.5024; neighbours 6 Mg at 2.08–2.13 Å
O ×1 at 0.4831 0.0000 0.4996; neighbours 6 Mg at 2.02–2.16 Å
O ×2 at 0.9749 0.7242 0.0018; neighbours 1 Nb at 1.93 Å, 4 Mg at 2.06–2.25 Å
O ×2 at 0.9836 0.7417 0.5010; neighbours 6 Mg at 2.07–2.22 Å
Volume 312.7 Å³ per formula unit, formation energy -8336 kJ/mol

# Polymorphs of LiMg14CO16 (±20 kJ/mol)

a) Cm, 294.9 Å³ per formula unit, energy above the lowest 30.6 kJ/mol
   Li: 6 O at 2.07–2.27 Å
   Mg: 6 O at 1.94–2.53 Å
   C: 3 O at 1.37–1.41 Å
   O: 4 to 6 Mg at 1.94–2.53 Å, 0 to 2 Li at 2.07–2.27 Å, 0 to 1 C at 1.37–1.41 Å
b) P1, 294.0 Å³ per formula unit, energy above the lowest 0.0 kJ/mol
   Li: 5 O at 1.87–2.25 Å
   Mg: 6 O at 1.93–2.51 Å
   C: 3 O at 1.37–1.42 Å
   O: 4 to 6 Mg at 1.93–2.51 Å, 0 to 2 Li at 1.87–2.25 Å, 0 to 1 C at 1.37–1.42 Å

# Polymorphs of MgCO3 (±3 kJ/mol)

A) C222_1, 43.3 Å³ per formula unit, relative energy 190.5 kJ/mol; a = 5.748 Å, b = 8.370 Å, c = 3.602 Å
   Mg: 6 O at 2.08–2.49 Å
   C: 4 O at 1.34–1.43 Å
   O: 1 to 2 C at 1.34–1.43 Å, 2 Mg at 2.08–2.49 Å

B) R-3c, 45.8 Å³ per formula unit, relative energy 0.0 kJ/mol; a = 4.616 Å, c = 14.887 Å
   Mg: 6 O at 2.09 Å
   C: 3 O at 1.28 Å
   O: 1 C at 1.28 Å, 2 Mg at 2.09 Å

C) P-1, 42.0 Å³ per formula unit, relative energy 132.4 kJ/mol; a = 5.824 Å, b = 5.915 Å, c = 8.090 Å, α = 69.3 °, β = 86.4 °, γ = 75.3 °
   Mg: 6 to 8 O at 2.02–2.54 Å
   C: 4 O at 1.33–1.46 Å
   O: 1 to 2 C at 1.33–1.46 Å, 0 to 3 Mg at 2.02–2.54 Å

# Polymorphs of MnCPO4 (±1.1 kcal/mol)

a) P2_1/m, 116.6 Å³ per formula unit, energy above the lowest 0.0 kcal/mol; a = 5.118 Å, b = 5.761 Å, c = 15.815 Å, β = 90.1 °
   Mn: 5 O at 2.04–2.26 Å
   P: 3 O at 1.51–1.56 Å
   C: 1 O at 1.13 Å
   O: 0 to 1 P at 1.51–1.56 Å, 0 to 2 Mn at 2.04–2.26 Å, 0 to 1 C at 1.13 Å
b) Pna2_1, 108.0 Å³ per formula unit, energy above the lowest 3.8 kcal/mol; a = 9.223 Å, b = 5.445 Å, c = 8.603 Å
   Mn: 4 O at 1.97–2.16 Å
   P: 3 O at 1.50 Å, 1 C at 1.89 Å
   C: 1 O at 1.19 Å, 1 P at 1.89 Å
   O: 0 to 1 P at 1.50 Å, 1 Mn at 1.97–2.16 Å, 0 to 1 C at 1.19 Å

# Average voltages against Li, lowest structures at 0 K (±0.14 V)

| composition without Li | step | Li per unit of it | voltage against Li metal (V) |
| --- | --- | --- | --- |
| Na2MnCPO7 | Na2MnCPO7 to Na2LiMnCPO7 | 0 to 1 | 3.58 |
| Na3Mn2C2P2O14 | Na3Mn2C2P2O14 to Na3Li3Mn2C2P2O14 | 0 to 3 | 3.91 |

# Crystal structures (±5 kJ/mol per atom)

### MnC6O6
Space group P1 (No. 1), 13 atoms in the conventional cell
Cell: a = 5.351 Å, b = 5.376 Å, c = 7.512 Å, α = 78.81 °, β = 76.68 °, γ = 78.20 °
Mn ×1 at 0.0514 0.9403 0.9985
C ×1 at 0.4549 0.3573 0.3609
C ×1 at 0.4285 0.7864 0.6273
C ×1 at 0.1033 0.3108 0.0034
C ×1 at 0.9975 0.5653 0.0054
C ×1 at 0.4233 0.9903 0.0061
C ×1 at 0.6780 0.8861 0.0043
O ×1 at 0.2789 0.5244 0.3680
O ×1 at 0.6168 0.6370 0.6048
O ×1 at 0.3642 0.2528 0.0057
O ×1 at 0.2376 0.9372 0.6498
O ×1 at 0.7356 0.6230 0.0078
O ×1 at 0.6299 0.1890 0.3580
Volume 203.4 Å³ per formula unit, formation energy −505 kJ/mol

### Mn6OF11
Space group P-1 (No. 2), 36 atoms in the conventional cell
Cell: a = 4.875 Å, b = 5.734 Å, c = 15.901 Å, α = 90.50 °, β = 91.29 °, γ = 90.52 °
Mn ×2 at 0.9896 0.8294 0.4131
Mn ×2 at 0.9793 0.8034 0.7543
Mn ×2 at 0.0143 0.8299 0.0837
Mn ×2 at 0.4914 0.6510 0.2469
Mn ×2 at 0.5069 0.6630 0.9126
Mn ×2 at 0.4994 0.6720 0.5832
O ×2 at 0.2906 0.4281 0.1968
F ×2 at 0.2313 0.8978 0.5251
F ×2 at 0.2511 0.9042 0.1966
F ×2 at 0.2087 0.8834 0.8617
F ×2 at 0.2557 0.1213 0.6989
F ×2 at 0.2092 0.1120 0.3609
F ×2 at 0.2316 0.1067 0.0253
F ×2 at 0.2671 0.5994 0.6909
F ×2 at 0.2668 0.3962 0.5244
F ×2 at 0.2836 0.6175 0.3574
F ×2 at 0.2721 0.6075 0.0215
F ×2 at 0.2628 0.3761 0.8535
Volume 222.2 Å³ per formula unit, formation energy −4955 kJ/mol

### Pr2Co7
Space group R-3m (No. 166), 54 atoms in the conventional cell
Cell: a = 5.041 Å, c = 36.520 Å
Pr ×6 at 0.0000 0.0000 0.9483
Pr ×6 at 0.0000 0.0000 0.8514
Co ×3 at 0.6667 0.3333 0.8333
Co ×6 at 0.0000 0.0000 0.7213
Co ×6 at 0.6667 0.3333 0.9461
Co ×9 at 0.5000 0.0000 0.0000
Co ×18 at 0.9970 0.4985 0.8920
Volume 134.0 Å³ per formula unit, formation energy −69 kJ/mol